## Crystal structures (calculated, from a machine-learned potential, ±0.04 eV/atom)

### Ca4ZrTi3Si4O20
Space group P-1 (No. 2), 32 atoms in the conventional cell
Cell: a = 5.403 Å, b = 5.508 Å, c = 13.097 Å, α = 92.06 °, β = 92.90 °, γ = 106.34 °
Ca ×2; neighbours 8 O at 2.26–3.08 Å
Ca ×2; neighbours 8 O at 2.27–2.96 Å
Zr ×1; neighbours 6 O at 2.03–2.10 Å
Ti ×1; neighbours 6 O at 1.85–2.03 Å
Ti ×2; neighbours 6 O at 1.83–2.03 Å
Si ×2; neighbours 4 O at 1.63–1.64 Å
Si ×2; neighbours 4 O at 1.62–1.64 Å
O ×2; neighbours 1 Si at 1.64 Å, 1 Ti at 2.00 Å, 2 Ca at 2.48–2.84 Å
O ×2; neighbours 1 Si at 1.64 Å, 1 Ti at 2.01 Å, 2 Ca at 2.41–2.96 Å
O ×2; neighbours 1 Si at 1.62 Å, 1 Zr at 2.08 Å, 1 Ca at 2.40 Å
O ×2; neighbours 1 Si at 1.63 Å, 1 Ti at 1.98 Å, 1 Ca at 2.38 Å
O ×2; neighbours 2 Ti at 1.85 Å, 1 Ca at 2.27 Å
O ×2; neighbours 1 Ti at 1.83 Å, 1 Zr at 2.03 Å, 1 Ca at 2.26 Å
O ×2; neighbours 1 Si at 1.62 Å, 1 Zr at 2.10 Å, 2 Ca at 2.41–3.08 Å
O ×2; neighbours 1 Si at 1.63 Å, 1 Ti at 2.03 Å, 2 Ca at 2.42–2.61 Å
O ×2; neighbours 1 Si at 1.64 Å, 1 Ti at 2.03 Å, 2 Ca at 2.40–2.46 Å
O ×2; neighbours 1 Si at 1.64 Å, 1 Ti at 2.01 Å, 2 Ca at 2.41–2.60 Å
Volume 373.0 Å³ per formula unit, formation energy -3.422 eV/atom

### Tl6CaSi2O7
Space group P1 (No. 1), 16 atoms in the conventional cell
Cell: a = 4.790 Å, b = 8.187 Å, c = 8.632 Å, α = 64.65 °, β = 89.98 °, γ = 87.69 °
Ca ×1; neighbours 5 O at 2.25–2.65 Å
Tl ×1; neighbours 4 O at 2.35–2.89 Å
Tl ×1; neighbours 2 O at 2.34–2.41 Å
Tl ×1; neighbours 3 O at 2.33–2.77 Å
Tl ×1
Tl ×1; neighbours 3 O at 2.39–3.04 Å
Tl ×1; neighbours 4 O at 2.35–3.00 Å
Si ×1; neighbours 3 O at 1.62–1.64 Å
Si ×1; neighbours 4 O at 1.63–1.65 Å
O ×1; neighbours 1 Si at 1.62 Å, 2 Tl at 2.34–2.40 Å
O ×1; neighbours 1 Si at 1.64 Å, 1 Ca at 2.53 Å, 3 Tl at 2.59–2.77 Å
O ×1; neighbours 1 Si at 1.63 Å, 1 Ca at 2.25 Å, 2 Tl at 2.35–2.89 Å
O ×1; neighbours 1 Si at 1.63 Å, 3 Tl at 2.39–3.04 Å
O ×1; neighbours 1 Si at 1.64 Å, 3 Tl at 2.33–3.00 Å
O ×1; neighbours 1 Si at 1.64 Å, 2 Ca at 2.33–2.65 Å, 1 Tl at 2.78 Å
O ×1; neighbours 1 Si at 1.65 Å, 1 Ca at 2.25 Å, 2 Tl at 2.43–2.49 Å
Volume 305.6 Å³ per formula unit, formation energy -1.637 eV/atom

### CaU2Si2O17
Space group P2_1/c (No. 14), 88 atoms in the conventional cell
Cell: a = 6.738 Å, b = 14.238 Å, c = 14.045 Å, β = 90.45 °
Ca ×4; neighbours 7 O at 2.14–3.00 Å
U ×4; neighbours 7 O at 1.78–2.54 Å
U ×4; neighbours 7 O at 1.83–2.48 Å
Si ×4; neighbours 3 O at 1.53–1.56 Å
Si ×4; neighbours 4 O at 1.60–1.66 Å
O ×4; neighbours 1 U at 1.83 Å, 1 Ca at 2.35 Å
O ×4; neighbours 1 U at 1.78 Å
O ×4; neighbours 1 U at 1.83 Å, 1 Ca at 2.38 Å
O ×4; neighbours 1 U at 1.83 Å, 1 Ca at 2.37 Å
O ×4; neighbours 1 Si at 1.66 Å, 2 U at 2.31–2.48 Å
O ×4; neighbours 1 Si at 1.56 Å, 2 U at 2.31–2.54 Å
O ×4; neighbours 1 Si at 1.66 Å, 2 U at 2.33–2.48 Å
O ×4; neighbours 1 Si at 1.56 Å, 2 U at 2.30–2.48 Å
O ×4; neighbours 1 Si at 1.53 Å, 1 U at 2.21 Å
O ×4; neighbours 1 Si at 1.64 Å, 1 U at 2.18 Å
O ×4; neighbours 1 O at 1.20 Å
O ×4; neighbours 1 Si at 1.60 Å, 1 Ca at 2.14 Å
O ×4; neighbours 1 O at 1.20 Å, 1 Ca at 3.00 Å
O ×4; neighbours 1 O at 1.20 Å
O ×4; neighbours 1 O at 1.21 Å
O ×4; neighbours 1 O at 1.21 Å, 1 Ca at 2.92 Å
O ×4; neighbours 1 Ca at 2.47 Å
Volume 336.8 Å³ per formula unit, formation energy -2.122 eV/atom